Relaxed crystal structure (computed, ±0.05 eV per atom)

### Ti2FeRh5B2
Space group P4/mbm (No. 127), 20 atoms in the conventional cell
Cell: a = 8.984 Å, c = 3.076 Å
Ti ×4 at 0.6753 0.1753 0.0000
Fe ×2 at 0.5000 0.5000 0.0000
B ×4 at 0.1255 0.6255 0.0000
Rh ×8 at 0.5723 0.7139 0.5000
Rh ×2 at 0.5000 0.0000 0.5000
Volume 124.1 Å³ per formula unit, formation energy -5.80 eV per formula unit

---

Isostructural ARh3B2, A = La, Ce, Pr, Nd, Sm, Gd and Er, P6/mmm (No. 191) (±5 kJ/mol per atom)

- LaRh3B2: a 5.464 Å, c 3.128 Å, volume per formula unit 80.9 Å³, shortest distance from A 3.13 Å, energy of formation −383 kJ/mol
- CeRh3B2: a 5.432 Å, c 3.109 Å, volume per formula unit 79.5 Å³, shortest distance from A 3.11 Å, energy of formation −414 kJ/mol
- PrRh3B2: a 5.438 Å, c 3.103 Å, volume per formula unit 79.5 Å³, shortest distance from A 3.10 Å, energy of formation −401 kJ/mol
- NdRh3B2: a 5.423 Å, c 3.108 Å, volume per formula unit 79.1 Å³, shortest distance from A 3.11 Å, energy of formation −401 kJ/mol
- SmRh3B2: a 5.416 Å, c 3.089 Å, volume per formula unit 78.4 Å³, shortest distance from A 3.09 Å, energy of formation −408 kJ/mol
- GdRh3B2: a 5.390 Å, c 3.104 Å, volume per formula unit 78.1 Å³, shortest distance from A 3.10 Å, energy of formation −408 kJ/mol
- ErRh3B2: a 5.355 Å, c 3.097 Å, volume per formula unit 76.9 Å³, shortest distance from A 3.09 Å, energy of formation −418 kJ/mol